Crystal structures (calculated, ±1.2 kcal/mol per atom)

MgCeB5O10
Space group P2_1/c (No. 14), 68 atoms in the conventional cell
Cell: a = 8.718 Å, b = 7.574 Å, c = 12.539 Å, β = 131.39 °
Ce ×4 at 0.0515 0.1882 0.2348; neighbours 10 O at 2.35–2.93 Å
Mg ×4 at 0.4848 0.9119 0.3775; neighbours 6 O at 2.05–2.28 Å
B ×4 at 0.0963 0.8288 0.1108; neighbours 4 O at 1.46–1.48 Å
B ×4 at 0.3557 0.5831 0.2686; neighbours 4 O at 1.46–1.48 Å
B ×4 at 0.5137 0.8134 0.0849; neighbours 3 O at 1.36 Å
B ×4 at 0.2694 0.4668 0.5517; neighbours 4 O at 1.45–1.50 Å
B ×4 at 0.1584 0.5938 0.0079; neighbours 3 O at 1.34–1.38 Å
O ×4 at 0.6761 0.9203 0.1854; neighbours 2 B at 1.37–1.46 Å, 1 Ce at 2.57 Å
O ×4 at 0.3183 0.8717 0.0094; neighbours 2 B at 1.36–1.50 Å, 1 Ce at 2.63 Å
O ×4 at 0.0831 0.3952 0.4130; neighbours 2 B at 1.47–1.49 Å, 2 Ce at 2.59–2.62 Å
O ×4 at 0.2153 0.7217 0.2419; neighbours 2 B at 1.47 Å, 1 Mg at 2.28 Å, 1 Ce at 2.54 Å
O ×4 at 0.5647 0.6507 0.0701; neighbours 1 B at 1.36 Å, 2 Mg at 2.07 Å, 1 Ce at 2.54 Å
O ×4 at 0.0295 0.7791 0.4905; neighbours 2 B at 1.38–1.46 Å, 1 Ce at 2.51 Å
O ×4 at 0.5608 0.6550 0.3753; neighbours 2 B at 1.45 Å, 1 Mg at 2.06 Å
O ×4 at 0.3236 0.5363 0.1403; neighbours 2 B at 1.36–1.48 Å, 1 Mg at 2.05 Å
O ×4 at 0.1217 0.9628 0.3912; neighbours 1 B at 1.34 Å, 2 Ce at 2.35–2.44 Å
O ×4 at 0.2319 0.9777 0.1457; neighbours 2 B at 1.48 Å, 1 Mg at 2.26 Å, 1 Ce at 2.93 Å
Volume 155.3 Å³ per formula unit, formation energy -1193 kcal/mol

Tb2CuIn3
Space group Pmm2 (No. 25), 6 atoms in the conventional cell
Cell: a = 3.567 Å, b = 4.703 Å, c = 8.179 Å
Tb ×1 at 0.5000 0.0000 0.0113; neighbours 2 Cu at 3.15 Å, 10 In at 3.26–3.46 Å, 8 Tb at 3.57–4.84 Å
Tb ×1 at 0.5000 0.5000 0.4938; neighbours 8 In at 3.11–3.32 Å, 4 Cu at 3.25 Å, 8 Tb at 3.57–4.84 Å
In ×1 at 0.0000 0.5000 0.8367; neighbours 3 In at 2.81 Å, 6 Tb at 3.28–3.32 Å
In ×1 at 0.0000 0.5000 0.1820; neighbours 2 Cu at 2.64 Å, 1 In at 2.82 Å, 6 Tb at 3.11–3.26 Å
In ×1 at 0.0000 0.0000 0.6482; neighbours 1 Cu at 2.62 Å, 2 In at 2.81 Å, 6 Tb at 3.21–3.46 Å
Cu ×1 at 0.0000 0.0000 0.3281; neighbours 3 In at 2.62–2.64 Å, 6 Tb at 3.15–3.25 Å
Volume 137.2 Å³ per formula unit, formation energy -75 kcal/mol

V2AsO6
Space group P2_12_12_1 (No. 19), 36 atoms in the conventional cell
Cell: a = 4.749 Å, b = 8.776 Å, c = 9.426 Å
V ×4 at 0.1068 0.1694 0.3897; neighbours 6 O at 1.89–2.11 Å
V ×4 at 0.1191 0.5068 0.4037; neighbours 6 O at 1.64–2.17 Å
As ×4 at 0.8872 0.6592 0.6896; neighbours 4 O at 1.66–1.70 Å
O ×4 at 0.9140 0.6556 0.5143; neighbours 1 As at 1.66 Å, 1 V at 1.93 Å
O ×4 at 0.7146 0.8218 0.7358; neighbours 1 As at 1.70 Å, 2 V at 2.05–2.11 Å
O ×4 at 0.7160 0.5010 0.7473; neighbours 1 As at 1.70 Å, 2 V at 2.04–2.17 Å
O ×4 at 0.2063 0.6612 0.7702; neighbours 1 As at 1.70 Å, 2 V at 2.07–2.11 Å
O ×4 at 0.4141 0.1635 0.5174; neighbours 3 V at 1.89–1.94 Å
O ×4 at 0.3967 0.4884 0.5051; neighbours 2 V at 1.64–1.97 Å
Volume 98.2 Å³ per formula unit, formation energy -449 kcal/mol

Tm2Pd2Pb
Space group P4/mbm (No. 127), 10 atoms in the conventional cell
Cell: a = 7.675 Å, c = 3.578 Å
Tm ×4 at 0.8292 0.3292 0.5000; neighbours 6 Pd at 2.84–2.92 Å, 4 Pb at 3.36 Å, 7 Tm at 3.58–4.03 Å
Pd ×4 at 0.3736 0.8736 0.0000; neighbours 1 Pd at 2.74 Å, 6 Tm at 2.84–2.92 Å, 2 Pb at 3.03 Å
Pb ×2 at 0.0000 0.0000 0.0000; neighbours 4 Pd at 3.03 Å, 8 Tm at 3.36 Å, 2 Pb at 3.58 Å
Volume 105.4 Å³ per formula unit, formation energy -108 kcal/mol
Same arrangement of atoms: Y2Pd2Pb, Zr2Ni2Sn, Lu2Ni2In, Ho2Pd2Pb

TlScSe2
Space group R-3m (No. 166), 12 atoms in the conventional cell
Cell: a = 3.917 Å, c = 22.865 Å
Sc ×3 at 0.3333 0.6667 0.6667; neighbours 6 Se at 2.71 Å
Tl ×3 at 0.6667 0.3333 0.8333; neighbours 6 Se at 3.24 Å
Se ×6 at 0.0000 0.0000 0.7321; neighbours 3 Sc at 2.71 Å, 3 Tl at 3.24 Å
Volume 101.3 Å³ per formula unit, formation energy -130 kcal/mol
Same arrangement of atoms: KYbSe2, NaTiS2, TlTbS2, KCrS2

NaIn3S5
Space group Pbam (No. 55), 36 atoms in the conventional cell
Cell: a = 12.417 Å, b = 16.017 Å, c = 3.780 Å
Na ×4 at 0.7480 0.8725 0.5000; neighbours 7 S at 2.82–3.25 Å
In ×4 at 0.7917 0.6227 0.0000; neighbours 6 S at 2.51–2.90 Å
In ×4 at 0.5376 0.6981 0.5000; neighbours 6 S at 2.59–2.70 Å
In ×2 at 0.5000 0.5000 0.0000; neighbours 6 S at 2.50–2.69 Å
In ×2 at 0.5000 0.0000 0.5000; neighbours 6 S at 2.59–2.70 Å
S ×4 at 0.6391 0.9746 0.0000; neighbours 3 In at 2.52–2.59 Å, 2 Na at 2.84 Å
S ×4 at 0.6683 0.7465 0.0000; neighbours 3 In at 2.51–2.61 Å, 2 Na at 2.94 Å
S ×4 at 0.9151 0.8584 0.0000; neighbours 3 In at 2.50–2.59 Å, 2 Na at 2.82 Å
S ×4 at 0.6370 0.5551 0.5000; neighbours 5 In at 2.60–2.90 Å, 1 Na at 3.25 Å
S ×4 at 0.9247 0.6579 0.5000; neighbours 4 In at 2.57–2.70 Å
Volume 188.0 Å³ per formula unit, formation energy -187 kcal/mol